AgAuO3 polymorphs (computed, ±7 meV/atom)

A) Fd-3m, 64.5 Å³ per formula unit, energy above the lowest 0 meV/atom; a = 10.107 Å; origin choice 2
   Ag (0.000, 0.500, 0.000): 6 O at 2.44 Å
   Au (0.750, 0.750, 0.000): 6 O at 1.99 Å
   O (0.414, 0.625, 0.125): 2 Au at 1.99 Å, 2 Ag at 2.44 Å
B) Cmcm, 67.0 Å³ per formula unit, energy above the lowest 117 meV/atom; a = 7.541 Å, b = 10.301 Å, c = 6.900 Å
   Ag (0.000, 0.879, 0.750): 4 O at 2.21–2.63 Å
   Ag (0.000, 0.506, 0.250): 6 O at 2.16–2.56 Å
   Au (0.750, 0.750, 0.500): 4 O at 2.05–2.07 Å
   O (0.830, 0.845, 0.250): 1 O at 1.40 Å, 2 Au at 2.07 Å
   O (0.783, 0.024, 0.750): 1 O at 1.40 Å, 2 Ag at 2.16–2.21 Å
   O (0.000, 0.673, 0.524): 2 Au at 2.05 Å, 3 Ag at 2.42–2.63 Å

* * *

AgBO3 polymorphs (±0.8 kcal/mol)

a) Amm2, 57.5 Å³ per formula unit, energy above the lowest 15.9 kcal/mol; a = 2.678 Å, b = 5.175 Å, c = 8.306 Å
   Ag (0.500, 0.000, 0.155): 5 O at 1.96–2.58 Å, 2 Ag at 2.68 Å
   B (0.000, 0.000, 0.548): 4 O at 1.51 Å
   O (0.000, 0.775, 0.665): 1 B at 1.51 Å, 2 Ag at 1.96 Å
   O (0.500, 0.000, 0.466): 2 B at 1.51 Å, 1 Ag at 2.58 Å
b) C2/c, 53.9 Å³ per formula unit, energy above the lowest 0.0 kcal/mol; a = 8.936 Å, b = 4.597 Å, c = 6.797 Å, β = 129.4 °
   Ag (0.750, 0.250, 0.500): 6 O at 1.96–2.66 Å
   B (0.500, 0.273, 0.750): 3 O at 1.36–1.41 Å
   O (0.648, 0.408, 0.777): 1 B at 1.36 Å, 2 Ag at 1.96–2.66 Å
   O (0.000, 0.533, 0.250): 1 B at 1.41 Å, 2 Ag at 2.01 Å

* * *

AgBaMgCuYO5 polymorphs (±7 meV/atom)

1) Amm2, 147.2 Å³ per formula unit, energy above the lowest 0 meV/atom; a = 3.813 Å, b = 3.918 Å, c = 19.702 Å
   Ba: 8 O at 2.76–2.98 Å
   Y: 8 O at 2.23–2.58 Å
   Mg: 4 O at 1.96–1.99 Å
   Cu: 4 O at 1.91–1.99 Å
   Ag: 2 O at 2.00–2.08 Å
   O: 0 to 2 Mg at 1.96–1.99 Å, 0 to 1 Ag at 2.00–2.08 Å, 0 to 2 Y at 2.23–2.58 Å, 0 to 2 Cu at 1.91–1.99 Å, 0 to 4 Ba at 2.76–2.98 Å
2) P1, 146.9 Å³ per formula unit, energy above the lowest 175 meV/atom; a = 3.775 Å, b = 4.554 Å, c = 8.734 Å, α = 91.1 °, β = 102.0 °, γ = 90.3 °
   Ba: 7 O at 2.59–3.53 Å
   Y: 7 O at 2.22–2.59 Å
   Mg: 3 O at 1.92–2.08 Å
   Cu: 4 O at 1.89–1.94 Å
   Ag: 4 O at 2.21–2.48 Å
   O: 0 to 2 Cu at 1.89–1.94 Å, 0 to 2 Y at 2.22–2.59 Å, 0 to 2 Ag at 2.21–2.48 Å, 0 to 2 Mg at 1.92–2.08 Å, 0 to 2 Ba at 2.59–3.53 Å